Li9Ni3Mn12O32 polymorphs (calculated, from a machine-learned potential, ±40 kJ/mol)

1) P1, 532.9 Å³ per formula unit, energy above the lowest 0.9 kJ/mol
   Li: 4 to 6 O at 1.89–2.08 Å
   Mn: 6 O at 1.83–1.97 Å, 0 to 2 Mn at 2.81 Å
   Ni: 6 O at 1.90–2.07 Å
   O: 2 to 3 Mn at 1.83–1.97 Å, 1 to 2 Li at 1.89–2.08 Å, 0 to 1 Ni at 1.90–2.07 Å
2) C2, 532.7 Å³ per formula unit, energy above the lowest 0.0 kJ/mol
   Li: 4 to 6 O at 1.89–2.07 Å
   Mn: 6 O at 1.84–1.97 Å, 0 to 2 Mn at 2.82 Å
   Ni: 6 O at 1.91–2.07 Å
   O: 2 to 3 Mn at 1.84–1.97 Å, 1 to 2 Li at 1.89–2.07 Å, 0 to 1 Ni at 1.91–2.07 Å

* * *

Li9V3P8O29 polymorphs (±7 meV/atom)

A) P1, 549.5 Å³ per formula unit, relative energy 24 meV/atom
   Li: 3 to 5 O at 1.83–2.39 Å
   V: 6 O at 1.91–2.18 Å
   P: 4 O at 1.48–1.60 Å
   O: 1 to 2 P at 1.48–1.60 Å, 0 to 3 Li at 1.83–2.39 Å, 0 to 2 V at 1.91–2.18 Å

B) P-3c1, 550.4 Å³ per formula unit, relative energy 0 meV/atom
   Li: 4 to 6 O at 1.81–2.37 Å
   V: 6 O at 1.98–2.01 Å
   P: 4 O at 1.50–1.59 Å
   O: 1 to 2 P at 1.50–1.59 Å, 0 to 3 Li at 1.81–2.37 Å, 0 to 1 V at 1.98–2.01 Å

C) P1, 547.2 Å³ per formula unit, relative energy 14 meV/atom
   Li: 3 to 5 O at 1.82–2.28 Å
   V: 6 O at 1.92–2.29 Å
   P: 4 O at 1.49–1.61 Å
   O: 1 to 2 P at 1.49–1.61 Å, 0 to 3 Li at 1.82–2.28 Å, 0 to 2 V at 1.92–2.29 Å

D) P1, 547.7 Å³ per formula unit, relative energy 18 meV/atom
   Li: 4 to 6 O at 1.84–2.47 Å
   V: 5 to 6 O at 1.89–2.14 Å
   P: 4 O at 1.48–1.62 Å
   O: 1 to 2 P at 1.48–1.62 Å, 0 to 3 Li at 1.84–2.47 Å, 0 to 1 V at 1.89–2.14 Å

E) P1, 551.6 Å³ per formula unit, relative energy 35 meV/atom
   Li: 3 to 6 O at 1.83–2.33 Å
   V: 5 to 6 O at 1.81–2.20 Å
   P: 4 O at 1.48–1.60 Å
   O: 1 to 2 P at 1.48–1.60 Å, 0 to 3 Li at 1.83–2.33 Å, 0 to 2 V at 1.81–2.20 Å

F) P1, 548.8 Å³ per formula unit, relative energy 23 meV/atom
   Li: 4 to 5 O at 1.79–2.29 Å
   V: 5 to 6 O at 1.91–2.13 Å
   P: 4 O at 1.47–1.62 Å
   O: 1 to 2 P at 1.47–1.62 Å, 0 to 3 Li at 1.79–2.29 Å, 0 to 2 V at 1.91–2.13 Å

G) P1, 554.7 Å³ per formula unit, relative energy 21 meV/atom
   Li: 3 to 5 O at 1.82–2.35 Å
   V: 5 to 6 O at 1.89–2.13 Å
   P: 4 O at 1.47–1.61 Å
   O: 1 to 2 P at 1.47–1.61 Å, 0 to 3 Li at 1.82–2.35 Å, 0 to 2 V at 1.89–2.13 Å

* * *

Li9V6P16O58 polymorphs (±14 kcal/mol)

A) P1, 1123.8 Å³ per formula unit, relative energy 0.0 kcal/mol; a = 9.560 Å, b = 9.566 Å, c = 14.179 Å, α = 87.5 °, β = 88.4 °, γ = 60.2 °
   Li: 3 to 4 O at 1.83–2.27 Å
   V: 6 O at 1.77–2.02 Å
   P: 4 O at 1.46–1.61 Å
   O: 1 to 2 P at 1.46–1.61 Å, 0 to 2 Li at 1.83–2.27 Å, 0 to 1 V at 1.77–2.02 Å

B) P1, 1119.8 Å³ per formula unit, relative energy 3.0 kcal/mol; a = 9.543 Å, b = 9.583 Å, c = 14.095 Å, α = 89.3 °, β = 89.3 °, γ = 60.3 °
   Li: 3 to 5 O at 1.82–2.43 Å
   V: 6 O at 1.74–2.02 Å
   P: 4 O at 1.45–1.64 Å
   O: 1 to 2 P at 1.45–1.64 Å, 0 to 2 Li at 1.82–2.43 Å, 0 to 1 V at 1.74–2.02 Å

C) P1, 1115.8 Å³ per formula unit, relative energy 8.6 kcal/mol; a = 9.504 Å, b = 9.547 Å, c = 14.084 Å, α = 87.7 °, β = 86.1 °, γ = 61.1 °
   Li: 4 O at 1.80–2.42 Å
   V: 6 O at 1.75–2.06 Å
   P: 4 O at 1.46–1.64 Å
   O: 1 to 2 P at 1.46–1.64 Å, 0 to 2 Li at 1.80–2.42 Å, 0 to 1 V at 1.75–2.06 Å

D) P1, 1118.7 Å³ per formula unit, relative energy 1.7 kcal/mol; a = 9.537 Å, b = 9.565 Å, c = 14.141 Å, α = 88.7 °, β = 86.2 °, γ = 60.4 °
   Li: 3 to 5 O at 1.83–2.24 Å
   V: 6 O at 1.74–2.02 Å
   P: 4 O at 1.45–1.63 Å
   O: 1 to 2 P at 1.45–1.63 Å, 0 to 2 Li at 1.83–2.24 Å, 0 to 1 V at 1.74–2.02 Å

* * *

LiAg2F4 polymorphs (±5 kJ/mol)

a) P2_1/c, 94.2 Å³ per formula unit, relative energy 0.0 kJ/mol; a = 7.184 Å, b = 5.364 Å, c = 9.809 Å, β = 94.8 °
   Li (0.747, 0.519, 0.171): 4 F at 1.82–1.85 Å
   Ag (0.000, 0.000, 0.000): 6 F at 2.07–2.59 Å
   Ag (0.500, 0.000, 0.000): 6 F at 2.05–2.55 Å
   Ag (0.250, 0.513, 0.158): 4 F at 2.33–2.46 Å
   F (0.537, 0.702, 0.130): 1 Li at 1.82 Å, 2 Ag at 2.05–2.33 Å
   F (0.947, 0.676, 0.104): 1 Li at 1.83 Å, 2 Ag at 2.07–2.37 Å
   F (0.719, 0.195, 0.111): 1 Li at 1.84 Å, 3 Ag at 2.11–2.59 Å
   F (0.223, 0.074, 0.142): 1 Li at 1.85 Å, 3 Ag at 2.07–2.55 Å

b) C2/c, 95.3 Å³ per formula unit, relative energy 26.7 kJ/mol; a = 8.999 Å, b = 9.061 Å, c = 6.097 Å, β = 130.0 °
   Li (0.000, 0.394, 0.750): 4 F at 1.91–1.93 Å
   Ag (0.000, 0.000, 0.000): 6 F at 2.37–2.56 Å
   Ag (0.250, 0.750, 0.000): 6 F at 2.08–2.61 Å
   F (0.041, 0.259, 0.548): 1 Li at 1.93 Å, 3 Ag at 2.09–2.61 Å
   F (0.721, 0.022, 0.960): 1 Li at 1.91 Å, 3 Ag at 2.08–2.56 Å

c) I-4, 100.4 Å³ per formula unit, relative energy 92.8 kJ/mol; a = 5.565 Å, c = 6.486 Å
   Li (0.000, 0.500, 0.750): 4 F at 1.90 Å
   Ag (0.500, 0.500, 0.500): 8 F at 2.51–2.60 Å
   Ag (0.000, 0.500, 0.250): 4 F at 2.04 Å
   F (0.754, 0.264, 0.769): 1 Li at 1.90 Å, 3 Ag at 2.04–2.60 Å

d) P-1, 95.3 Å³ per formula unit, relative energy 5.7 kJ/mol; a = 5.447 Å, b = 6.109 Å, c = 6.653 Å, α = 69.6 °, β = 75.2 °, γ = 68.2 °
   Li (0.174, 0.556, 0.065): 4 F at 1.82–1.92 Å
   Ag (0.500, 0.000, 0.000): 6 F at 2.06–2.51 Å
   Ag (0.500, 0.500, 0.500): 4 F at 2.06 Å
   Ag (0.881, 0.866, 0.371): 5 F at 2.34–2.55 Å
   F (0.208, 0.346, 0.903): 2 Li at 1.88–1.92 Å, 1 Ag at 2.12 Å
   F (0.760, 0.538, 0.655): 1 Li at 1.84 Å, 3 Ag at 2.07–2.55 Å
   F (0.322, 0.874, 0.396): 4 Ag at 2.06–2.51 Å
   F (0.713, 0.176, 0.068): 1 Li at 1.82 Å, 2 Ag at 2.06–2.34 Å

* * *

LiAg2Sb polymorphs (±0.6 kcal/mol)

A) Fm-3m, 73.4 Å³ per formula unit, energy above the lowest 1.0 kcal/mol
   Li: 8 Ag at 2.88 Å, 6 Sb at 3.32 Å
   Ag: 4 Sb at 2.88 Å, 4 Li at 2.88 Å, 6 Ag at 3.32 Å
   Sb: 8 Ag at 2.88 Å, 6 Li at 3.32 Å
B) I4/mmm, 72.8 Å³ per formula unit, energy above the lowest 0.0 kcal/mol
   Li: 8 Ag at 2.91 Å, 4 Sb at 3.05 Å
   Ag: 4 Sb at 2.91 Å, 4 Li at 2.91 Å, 4 Ag at 3.05 Å
   Sb: 8 Ag at 2.91 Å, 4 Li at 3.05 Å

* * *

LiAg2Sc2O4 polymorphs (±6 kJ/mol)

A) P3m1, 120.7 Å³ per formula unit, relative energy 0.0 kJ/mol
   Li: 3 O at 2.16 Å
   Sc: 6 O at 2.06–2.16 Å
   Ag: 1 to 2 O at 2.03–2.24 Å
   O: 3 Sc at 2.06–2.16 Å, 0 to 3 Li at 2.16 Å, 0 to 1 Ag at 2.03–2.24 Å

B) P3m1, 121.3 Å³ per formula unit, relative energy 32.3 kJ/mol
   Li: 3 O at 2.26 Å
   Sc: 6 O at 2.06–2.17 Å
   Ag: 1 to 2 O at 2.03–2.22 Å
   O: 3 Sc at 2.06–2.17 Å, 0 to 3 Li at 2.26 Å, 0 to 1 Ag at 2.03–2.22 Å

C) Cm, 120.6 Å³ per formula unit, relative energy 0.0 kJ/mol
   Li: 3 O at 2.16 Å
   Sc: 6 O at 2.06–2.16 Å
   Ag: 1 to 2 O at 2.03–2.24 Å
   O: 3 Sc at 2.06–2.16 Å, 0 to 3 Li at 2.16 Å, 0 to 1 Ag at 2.03–2.24 Å